# Lowest-energy products of mixtures of solids, 0 K (calculated, from a machine-learned potential)

2 XeF6 + 3 Ce -> 2 Xe + 3 CeF4   -1205 ± 8 kcal/mol
BeI2 + Zn -> Be + ZnI2   -2 ± 1.8 kcal/mol

XeF2 + PdF4: no products of lower energy found
ThSe2 + 2 Sr -> Th + 2 SrSe   -80 ± 4 kcal/mol

# Crystal structure (±1.2 kcal/mol per atom)

### XeHF7
Space group P-1 (No. 2), 54 atoms in the conventional cell
Cell: a = 9.725 Å, b = 9.735 Å, c = 9.736 Å, α = 103.23 °, β = 103.24 °, γ = 103.04 °
H ×2 at 0.3012 0.9449 0.9279; neighbours 1 F at 0.94 Å
H ×2 at 0.0712 0.6986 0.0557; neighbours 1 F at 0.94 Å
H ×2 at 0.0551 0.0731 0.6990; neighbours 1 F at 0.94 Å
Xe ×2 at 0.4793 0.7284 0.8687; neighbours 6 F at 1.84–2.05 Å
Xe ×2 at 0.8698 0.4795 0.7283; neighbours 6 F at 1.84–2.06 Å
Xe ×2 at 0.7283 0.8684 0.4791; neighbours 6 F at 1.84–2.05 Å
F ×2 at 0.7712 0.6951 0.3825; neighbours 1 Xe at 1.92 Å
F ×2 at 0.3991 0.3481 0.0137; neighbours 1 Xe at 1.85 Å
F ×2 at 0.9878 0.6014 0.6525; neighbours 1 Xe at 1.86 Å
F ×2 at 0.7413 0.1535 0.0768; neighbours 1 H at 0.94 Å
F ×2 at 0.2747 0.5032 0.4206; neighbours 1 Xe at 1.84 Å
F ×2 at 0.1335 0.6764 0.4338; neighbours 1 Xe at 1.91 Å
F ×2 at 0.9055 0.0553 0.5717; neighbours 1 Xe at 2.05 Å
F ×2 at 0.3487 0.0138 0.4001; neighbours 1 Xe at 1.85 Å
F ×2 at 0.5656 0.8637 0.3225; neighbours 1 Xe at 1.91 Å
F ×2 at 0.8459 0.9224 0.2587; neighbours 1 H at 0.94 Å
F ×2 at 0.8350 0.6497 0.8268; neighbours 1 Xe at 1.86 Å
F ×2 at 0.6182 0.2293 0.3048; neighbours 1 Xe at 1.92 Å
F ×2 at 0.5723 0.9061 0.0555; neighbours 1 Xe at 2.05 Å
F ×2 at 0.9251 0.2593 0.8457; neighbours 1 H at 0.94 Å
F ×2 at 0.6963 0.3816 0.7693; neighbours 1 Xe at 1.92 Å
F ×2 at 0.3232 0.5662 0.8645; neighbours 1 Xe at 1.91 Å
F ×2 at 0.4198 0.2760 0.5033; neighbours 1 Xe at 1.84 Å
F ×2 at 0.0560 0.5727 0.9070; neighbours 1 Xe at 2.06 Å
F ×2 at 0.3501 0.1730 0.1651; neighbours 1 Xe at 1.86 Å
F ×2 at 0.5032 0.4202 0.2760; neighbours 1 Xe at 1.84 Å
F ×2 at 0.1724 0.1645 0.3498; neighbours 1 Xe at 1.86 Å
Volume 139.2 Å³ per formula unit, formation energy -151 kcal/mol

# Polymorphs of XeHF7 (±6 kJ/mol)

a) P-1, 139.2 Å³ per formula unit, relative energy 0.0 kJ/mol
   H: 1 F at 0.94 Å
   Xe: 6 F at 1.84–2.06 Å
   F: 0 to 1 Xe at 1.84–2.06 Å, 0 to 1 H at 0.94 Å

b) R-3, 139.8 Å³ per formula unit, relative energy 0.0 kJ/mol
   H: 1 F at 0.94 Å
   Xe: 6 F at 1.84–2.06 Å
   F: 0 to 1 Xe at 1.84–2.06 Å, 0 to 1 H at 0.94 Å

# Crystal structures (±0.05 eV/atom)

HgXe5As2F22
Space group Pna2_1 (No. 33), 120 atoms in the conventional cell
Cell: a = 14.490 Å, b = 8.420 Å, c = 17.068 Å
Hg ×4 at 0.1743 0.7367 0.2989; neighbours 8 F at 2.28–2.61 Å
As ×4 at 0.0183 0.4848 0.1809; neighbours 6 F at 1.71–1.75 Å
As ×4 at 0.9985 0.9985 0.4320; neighbours 6 F at 1.72–1.76 Å
Xe ×4 at 0.2519 0.2516 0.3042; neighbours 2 F at 1.99–2.03 Å
Xe ×4 at 0.9828 0.9859 0.1797; neighbours 2 F at 1.96–2.07 Å
Xe ×4 at 0.2638 0.7355 0.5234; neighbours 2 F at 1.96–2.05 Å
Xe ×4 at 0.9762 0.4968 0.4305; neighbours 2 F at 1.96–2.06 Å
Xe ×4 at 0.2760 0.7873 0.0887; neighbours 2 F at 1.95–2.06 Å
F ×4 at 0.1087 0.8768 0.1990; neighbours 1 Xe at 2.07 Å, 1 Hg at 2.28 Å
F ×4 at 0.2729 0.8542 0.9792; neighbours 1 Xe at 1.95 Å
F ×4 at 0.2462 0.8162 0.4110; neighbours 1 Xe at 2.05 Å, 1 Hg at 2.28 Å
F ×4 at 0.8594 0.4113 0.4700; neighbours 1 Xe at 1.96 Å
F ×4 at 0.0468 0.3483 0.1102; neighbours 1 As at 1.72 Å
F ×4 at 0.2501 0.0175 0.2878; neighbours 1 Xe at 1.99 Å, 1 Hg at 2.61 Å
F ×4 at 0.0064 0.6287 0.1100; neighbours 1 As at 1.72 Å
F ×4 at 0.9490 0.1360 0.3707; neighbours 1 As at 1.72 Å
F ×4 at 0.0507 0.8601 0.4914; neighbours 1 As at 1.72 Å
F ×4 at 0.9227 0.8567 0.3990; neighbours 1 As at 1.72 Å
F ×4 at 0.2578 0.4899 0.3206; neighbours 1 Xe at 2.03 Å, 1 Hg at 2.43 Å
F ×4 at 0.0736 0.9458 0.3557; neighbours 1 As at 1.76 Å, 1 Hg at 2.48 Å
F ×4 at 0.9243 0.0498 0.5065; neighbours 1 As at 1.72 Å
F ×4 at 0.0324 0.3441 0.2529; neighbours 1 As at 1.72 Å
F ×4 at 0.2855 0.6562 0.6296; neighbours 1 Xe at 1.96 Å
F ×4 at 0.0999 0.5895 0.3915; neighbours 1 Xe at 2.06 Å, 1 Hg at 2.28 Å
F ×4 at 0.8636 0.0869 0.1588; neighbours 1 Xe at 1.96 Å
F ×4 at 0.2868 0.7265 0.2056; neighbours 1 Xe at 2.06 Å, 1 Hg at 2.28 Å
F ×4 at 0.0770 0.1385 0.4626; neighbours 1 As at 1.72 Å
F ×4 at 0.1349 0.5344 0.1905; neighbours 1 As at 1.75 Å, 1 Hg at 2.58 Å
F ×4 at 0.9949 0.6258 0.2523; neighbours 1 As at 1.74 Å
F ×4 at 0.9038 0.4385 0.1731; neighbours 1 As at 1.71 Å
Volume 520.6 Å³ per formula unit, formation energy -1.347 eV/atom

---

MgGdZn2
Space group Fm-3m (No. 225), 16 atoms in the conventional cell
Cell: a = 6.828 Å
Gd ×4 at 0.0000 0.0000 0.0000; neighbours 8 Zn at 2.96 Å, 6 Mg at 3.41 Å, 12 Gd at 4.83 Å
Mg ×4 at 0.0000 0.5000 0.0000; neighbours 8 Zn at 2.96 Å, 6 Gd at 3.41 Å
Zn ×8 at 0.7500 0.2500 0.2500; neighbours 4 Mg at 2.96 Å, 4 Gd at 2.96 Å
Volume 79.6 Å³ per formula unit, formation energy -0.325 eV/atom
Same arrangement of atoms: AcAg2Pb, LuNi2Sn, ThCu2Cd

---

Na2AlInF6
Space group Fm-3m (No. 225), 40 atoms in the conventional cell
Cell: a = 8.597 Å
Na ×8 at 0.2500 0.7500 0.2500
Al ×4 at 0.0000 0.0000 0.5000; neighbours 6 F at 1.80 Å
In ×4 at 0.0000 0.0000 0.0000; neighbours 6 F at 2.50 Å
F ×24 at 0.0000 0.0000 0.7091; neighbours 1 Al at 1.80 Å, 1 In at 2.50 Å
Volume 158.9 Å³ per formula unit, formation energy -2.922 eV/atom

---

LiCoMnO4
Space group Imma (No. 74), 28 atoms in the conventional cell
Cell: a = 5.617 Å, b = 5.665 Å, c = 7.978 Å
Li ×4 at 0.2500 0.7500 0.2500; neighbours 6 O at 2.07–2.08 Å
Mn ×4 at 0.0000 0.0000 0.0000; neighbours 6 O at 1.89 Å
Co ×4 at 0.2500 0.7500 0.7500; neighbours 6 O at 1.92–1.93 Å
O ×8 at 0.0000 0.4795 0.2359; neighbours 1 Mn at 1.89 Å, 2 Co at 1.92 Å, 2 Li at 2.08 Å
O ×8 at 0.2247 0.7500 0.9917; neighbours 2 Mn at 1.90 Å, 1 Co at 1.93 Å, 1 Li at 2.07 Å
Volume 63.5 Å³ per formula unit, formation energy -1.772 eV/atom

---

Re2N2ClF9
Space group Pnma (No. 62), 56 atoms in the conventional cell
Cell: a = 12.770 Å, b = 8.390 Å, c = 8.138 Å
Re ×4 at 0.4442 0.7500 0.8443; neighbours 1 N at 1.65 Å, 5 F at 1.85–2.32 Å
Re ×4 at 0.7793 0.7500 0.0972; neighbours 1 N at 1.72 Å, 5 F at 1.84–1.97 Å
N ×4 at 0.8124 0.2500 0.7522; neighbours 1 Cl at 1.57 Å, 1 Re at 1.72 Å
N ×4 at 0.0106 0.2500 0.5339; neighbours 1 Re at 1.65 Å
Cl ×4 at 0.3872 0.2500 0.5952; neighbours 1 N at 1.57 Å
F ×8 at 0.3628 0.5951 0.3097; neighbours 1 Re at 1.84 Å
F ×4 at 0.5699 0.7500 0.7305; neighbours 1 Re at 1.85 Å
F ×8 at 0.9346 0.9673 0.6913; neighbours 1 Re at 1.85 Å
F ×4 at 0.3015 0.7500 0.8851; neighbours 1 Re at 1.85 Å
F ×4 at 0.6110 0.2500 0.4275; neighbours 2 Re at 1.97–2.32 Å
F ×8 at 0.2820 0.0952 0.0319; neighbours 1 Re at 1.84 Å
Volume 218.0 Å³ per formula unit, formation energy -1.514 eV/atom

---

Yb2Au2Pb
Space group P4/mbm (No. 127), 10 atoms in the conventional cell
Cell: a = 7.980 Å, c = 3.733 Å
Yb ×4 at 0.3268 0.8268 0.0000; neighbours 6 Au at 2.96–3.04 Å, 4 Pb at 3.49 Å, 7 Yb at 3.73–4.17 Å
Pb ×2 at 0.0000 0.0000 0.5000; neighbours 4 Au at 3.16 Å, 8 Yb at 3.49 Å
Au ×4 at 0.3768 0.1232 0.5000; neighbours 1 Au at 2.78 Å, 6 Yb at 2.96–3.04 Å, 2 Pb at 3.16 Å
Volume 118.9 Å³ per formula unit, formation energy -0.702 eV/atom
Same arrangement of atoms: Sc2Au2Sn, Lu2Au2In, U2Pt2In, Zr2Au2In

# Crystal structure (±3 kJ/mol per atom)

### KXeO3F
Space group Pna2_1 (No. 33), 24 atoms in the conventional cell
Cell: a = 7.278 Å, b = 8.098 Å, c = 6.724 Å
K ×4 at 0.8797 0.1467 0.2129
Xe ×4 at 0.4072 0.8433 0.2499
O ×4 at 0.1113 0.2632 0.5059
O ×4 at 0.2934 0.4649 0.7663
O ×4 at 0.6770 0.3329 0.8807
F ×4 at 0.4600 0.9295 0.5967
Volume 99.1 Å³ per formula unit, formation energy -192 kJ/mol